Crystal structure (calculated, from a machine-learned potential, ±3 kJ/mol per atom)

Na14Co2O9
Space group P-3 (No. 147), 25 atoms in the conventional cell
Cell: a = 6.554 Å, c = 9.236 Å
Na ×2 at 0.0000 0.0000 0.7491; neighbours 4 O at 2.32–2.35 Å
Na ×6 at 0.3238 0.9643 0.0914; neighbours 4 O at 2.32–2.40 Å
Na ×6 at 0.0652 0.6890 0.4077; neighbours 4 O at 2.31–2.37 Å
Co ×2 at 0.3333 0.6667 0.7379; neighbours 4 O at 2.02 Å
O ×1 at 0.0000 0.0000 0.0000; neighbours 8 Na at 2.32–2.40 Å
O ×2 at 0.3333 0.6667 0.9567; neighbours 1 Co at 2.02 Å, 6 Na at 2.34–2.38 Å
O ×6 at 0.0569 0.6948 0.6636; neighbours 1 Co at 2.03 Å, 6 Na at 2.31–2.37 Å
Volume 343.6 Å³ per formula unit, formation energy -3458 kJ/mol

* * *

Polymorphs of NaMgCo3O6 (±7 meV/atom)

a) P1, 116.5 Å³ per formula unit, relative energy 173 meV/atom; a = 5.131 Å, b = 5.131 Å, c = 5.700 Å, α = 91.0 °, β = 113.8 °, γ = 118.4 °
   Na: 6 O at 2.22–2.67 Å
   Mg: 6 O at 2.01–2.15 Å
   Co: 4 to 5 O at 1.81–2.15 Å
   O: 2 to 3 Co at 1.81–2.15 Å, 1 Mg at 2.01–2.15 Å, 1 Na at 2.22–2.67 Å

b) R3, 103.3 Å³ per formula unit, relative energy 0 meV/atom; a = 4.865 Å, c = 15.113 Å
   Na: 6 O at 2.20–2.26 Å
   Mg: 6 O at 2.14–2.17 Å
   Co: 6 O at 1.88–1.95 Å
   O: 3 Co at 1.88–1.95 Å, 1 Mg at 2.14–2.17 Å, 1 Na at 2.20–2.26 Å